Relaxed crystal structures (computed, from a machine-learned potential, ±5 kJ/mol per atom)

Na2Pr4Cl9O2
Space group Pm (No. 6), 34 atoms in the conventional cell
Cell: a = 8.076 Å, b = 11.266 Å, c = 9.243 Å, β = 106.88 °
Na ×2 at 0.7778 0.7346 0.5683; neighbours 6 Cl at 2.75–2.92 Å
Na ×2 at 0.2265 0.2389 0.4320; neighbours 6 Cl at 2.72–2.98 Å
Pr ×1 at 0.6032 0.5000 0.8307; neighbours 2 O at 2.37 Å, 6 Cl at 2.86–3.10 Å
Pr ×2 at 0.7234 0.7957 0.0480; neighbours 2 O at 2.29–2.39 Å, 7 Cl at 2.88–3.34 Å
Pr ×2 at 0.2727 0.2975 0.9513; neighbours 2 O at 2.29–2.33 Å, 7 Cl at 2.89–3.38 Å
Pr ×1 at 0.4028 0.0000 0.1760; neighbours 2 O at 2.33 Å, 6 Cl at 2.84–3.00 Å
Pr ×1 at 0.6241 0.5000 0.2200; neighbours 2 O at 2.35 Å, 6 Cl at 2.86–3.19 Å
Pr ×1 at 0.3830 0.0000 0.7759; neighbours 2 O at 2.32 Å, 6 Cl at 2.82–3.09 Å
Cl ×2 at 0.0957 0.8399 0.6859; neighbours 2 Na at 2.75–2.98 Å, 2 Pr at 2.87–2.90 Å
Cl ×2 at 0.8971 0.6530 0.8775; neighbours 3 Pr at 2.86–2.96 Å, 1 Na at 2.89 Å
Cl ×1 at 0.2526 0.5000 0.1429; neighbours 3 Pr at 2.87–2.92 Å
Cl ×2 at 0.4998 0.7519 0.7021; neighbours 2 Na at 2.81–2.87 Å, 4 Pr at 3.09–3.38 Å
Cl ×2 at 0.1038 0.8507 0.1205; neighbours 3 Pr at 2.86–3.01 Å, 1 Na at 2.94 Å
Cl ×2 at 0.9065 0.6658 0.3161; neighbours 2 Na at 2.72–2.92 Å, 2 Pr at 2.88 Å
Cl ×2 at 0.5032 0.2446 0.2993; neighbours 2 Na at 2.82–2.84 Å, 4 Pr at 3.00–3.34 Å
Cl ×1 at 0.6619 0.5000 0.5374; neighbours 2 Na at 2.79 Å, 2 Pr at 2.86–2.88 Å
Cl ×1 at 0.7702 0.0000 0.2541; neighbours 3 Pr at 2.84–2.94 Å
Cl ×1 at 0.7488 0.0000 0.8591; neighbours 3 Pr at 2.83–2.93 Å
Cl ×1 at 0.2294 0.5000 0.7446; neighbours 3 Pr at 2.89–2.93 Å
Cl ×1 at 0.3366 0.0000 0.4615; neighbours 2 Pr at 2.82–2.84 Å, 2 Na at 2.82 Å
O ×2 at 0.5503 0.3690 0.0130; neighbours 4 Pr at 2.29–2.37 Å
O ×2 at 0.4370 0.1238 0.9850; neighbours 4 Pr at 2.32–2.39 Å
Volume 402.4 Å³ per formula unit, formation energy -4518 kJ/mol

Eu2ZnGe3
Space group P6_3/mmc (No. 194), 12 atoms in the conventional cell
Cell: a = 4.236 Å, c = 17.950 Å
Eu ×4 at 0.0000 0.0000 0.3698; neighbours 9 Ge at 3.09–3.71 Å, 3 Zn at 3.26 Å, 8 Eu at 4.24–4.67 Å
Zn ×2 at 0.3333 0.6667 0.2500; neighbours 3 Ge at 2.45 Å, 6 Eu at 3.26 Å
Ge ×2 at 0.3333 0.6667 0.7500; neighbours 3 Zn at 2.45 Å, 6 Eu at 3.26 Å
Ge ×4 at 0.3333 0.6667 0.4746; neighbours 3 Ge at 2.61 Å, 6 Eu at 3.09–3.71 Å
Volume 139.5 Å³ per formula unit, formation energy -357 kJ/mol

MgCd
Space group Pmmn (No. 59), 4 atoms in the conventional cell, origin choice 2
Cell: a = 3.198 Å, b = 5.085 Å, c = 5.198 Å
Mg ×2 at 0.7500 0.7500 0.5926; neighbours 6 Cd at 3.01–3.08 Å, 6 Mg at 3.15–3.20 Å
Cd ×2 at 0.2500 0.7500 0.0991; neighbours 6 Mg at 3.01–3.08 Å, 6 Cd at 3.18–3.20 Å
Volume 42.3 Å³ per formula unit, formation energy -10 kJ/mol

BaAlGeH
Space group P3m1 (No. 156), 4 atoms in the conventional cell
Cell: a = 4.326 Å, c = 5.176 Å
Ba ×1 at 0.0000 0.0000 0.0993; neighbours 3 H at 2.58 Å, 6 Ge at 3.42–3.78 Å
Al ×1 at 0.6667 0.3333 0.6415; neighbours 1 H at 1.72 Å, 3 Ge at 2.54 Å
Ge ×1 at 0.3333 0.6667 0.5517; neighbours 3 Al at 2.54 Å, 6 Ba at 3.42–3.78 Å
H ×1 at 0.6667 0.3333 0.9735; neighbours 1 Al at 1.72 Å, 3 Ba at 2.58 Å
Volume 83.9 Å³ per formula unit, formation energy -242 kJ/mol
Same arrangement of atoms: SrAlSiH, BaGaGeH